## Polymorphs of Ba2YbSbO6 (calculated, from a machine-learned potential, ±7 meV/atom)

a) C2/m, 144.7 Å³ per formula unit, relative energy 0 meV/atom; a = 10.206 Å, b = 5.893 Å, c = 5.892 Å, β = 125.3 °
   Ba (0.750, 0.000, 0.250): 12 O at 2.93–2.96 Å
   Yb (0.000, 0.500, 0.500): 6 O at 2.19 Å
   Sb (0.000, 0.000, 0.000): 6 O at 1.98 Å
   O (0.998, 0.238, 0.236): 1 Sb at 1.98 Å, 1 Yb at 2.19 Å, 4 Ba at 2.94–2.96 Å
   O (0.238, 0.000, 0.240): 1 Sb at 1.98 Å, 1 Yb at 2.19 Å, 4 Ba at 2.93–2.96 Å
b) Fm-3m, 144.7 Å³ per formula unit, relative energy 0 meV/atom; a = 8.333 Å
   Ba (0.250, 0.250, 0.750): 12 O at 2.95 Å
   Yb (0.500, 0.500, 0.500): 6 O at 2.19 Å
   Sb (0.000, 0.000, 0.000): 6 O at 1.98 Å
   O (0.000, 0.262, 0.500): 1 Sb at 1.98 Å, 1 Yb at 2.19 Å, 4 Ba at 2.95 Å

* * *

## Polymorphs of Ba2ZnH6O6 (±2 kcal/mol)

A) P2_1, 203.3 Å³ per formula unit, energy above the lowest 0.0 kcal/mol; a = 6.836 Å, b = 5.169 Å, c = 11.867 Å, β = 104.1 °
   Ba: 8 O at 2.56–3.63 Å, 0 to 3 H at 2.89–3.06 Å
   Zn: 4 O at 1.96–1.99 Å
   H: 0 to 2 Ba at 2.89–3.06 Å, 0 to 1 O at 0.96 Å
   O: 0 to 1 O at 1.50–1.52 Å, 0 to 1 Zn at 1.96–1.99 Å, 2 to 3 Ba at 2.56–3.63 Å, 0 to 1 H at 0.96 Å

B) P2_1/c, 173.4 Å³ per formula unit, energy above the lowest 3.9 kcal/mol; a = 6.736 Å, b = 5.216 Å, c = 9.957 Å, β = 97.5 °
   Ba: 8 O at 2.54–2.91 Å, 4 H at 2.92–3.07 Å
   Zn: 4 O at 1.91–2.11 Å
   H: 0 to 2 Ba at 2.92–3.07 Å, 0 to 1 O at 0.97 Å
   O: 0 to 1 O at 1.49 Å, 0 to 1 Zn at 1.91–2.11 Å, 2 to 3 Ba at 2.54–2.91 Å, 0 to 1 H at 0.97 Å

* * *

## Polymorphs of Ba2ZnIn (±7 meV/atom)

a) Fm-3m, 142.2 Å³ per formula unit, energy above the lowest 0 meV/atom; a = 8.286 Å
   Ba (0.750, 0.750, 0.250): 4 In at 3.59 Å, 4 Zn at 3.59 Å, 6 Ba at 4.14 Å
   Zn (0.500, 0.000, 0.000): 8 Ba at 3.59 Å
   In (0.000, 0.000, 0.000): 8 Ba at 3.59 Å

b) Imm2, 148.5 Å³ per formula unit, energy above the lowest 69 meV/atom; a = 4.846 Å, b = 9.638 Å, c = 6.357 Å
   Ba (0.500, 0.299, 0.687): 3 Zn at 3.26–3.51 Å, 4 In at 3.68–3.77 Å, 7 Ba at 3.87–4.85 Å
   Zn (0.000, 0.500, 0.947): 2 In at 2.84 Å, 6 Ba at 3.26–3.51 Å
   In (0.500, 0.500, 0.179): 2 Zn at 2.84 Å, 8 Ba at 3.68–3.77 Å

* * *

## Polymorphs of Ba2ZnP6O28 (±20 kJ/mol)

a) C2/c, 640.5 Å³ per formula unit, relative energy 0.0 kJ/mol; a = 26.569 Å, b = 7.354 Å, c = 13.437 Å, β = 102.6 °
   Ba: 10 O at 2.64–3.35 Å
   Zn: 2 O at 1.79 Å
   P: 4 O at 1.47–1.63 Å
   O: 0 to 2 P at 1.47–1.63 Å, 0 to 2 Ba at 2.64–3.35 Å, 0 to 1 Zn at 1.79 Å, 0 to 1 O at 1.20 Å
b) C2/c, 619.6 Å³ per formula unit, relative energy 3.9 kJ/mol; a = 25.438 Å, b = 7.356 Å, c = 13.439 Å, β = 99.7 °
   Ba: 10 O at 2.65–3.28 Å
   Zn: 2 O at 1.80 Å
   P: 4 O at 1.47–1.63 Å
   O: 0 to 2 P at 1.47–1.63 Å, 0 to 2 Ba at 2.65–3.28 Å, 0 to 1 Zn at 1.80 Å, 0 to 1 O at 1.20 Å

* * *

## Polymorphs of Ba2ZnS3 (±4 kJ/mol)

1) Pnma, 156.6 Å³ per formula unit, relative energy 0.1 kJ/mol
   Ba: 7 S at 3.07–3.30 Å
   Ba: 8 S at 3.13–4.08 Å
   Zn: 4 S at 2.34–2.46 Å
   S: 1 Zn at 2.36 Å, 5 Ba at 3.13–3.16 Å
   S: 1 Zn at 2.34 Å, 5 Ba at 3.07–3.30 Å
   S: 2 Zn at 2.46 Å, 5 Ba at 3.24–4.08 Å

2) Pnma, 157.1 Å³ per formula unit, relative energy 0.0 kJ/mol
   Ba: 7 S at 3.12–3.20 Å
   Ba: 8 S at 3.18–4.09 Å
   Zn: 4 S at 2.32–2.44 Å
   S: 1 Zn at 2.34 Å, 5 Ba at 3.18 Å
   S: 2 Zn at 2.44 Å, 5 Ba at 3.18–4.09 Å
   S: 1 Zn at 2.32 Å, 5 Ba at 3.12–3.23 Å

* * *

## Polymorphs of Ba3Ac (±0.6 kcal/mol)

A) I4/mmm, 218.5 Å³ per formula unit, energy above the lowest 1.1 kcal/mol; a = 6.050 Å, c = 11.941 Å
   Ba (0.500, 0.000, 0.750): 4 Ac at 4.25 Å, 8 Ba at 4.25–4.28 Å
   Ba (0.000, 0.000, 0.500): 8 Ba at 4.25 Å, 4 Ac at 4.28 Å
   Ac (0.000, 0.000, 0.000): 12 Ba at 4.25–4.28 Å
B) P6_3/mmc, 218.1 Å³ per formula unit, energy above the lowest 0.0 kcal/mol; a = 8.532 Å, c = 6.917 Å
   Ba (0.341, 0.171, 0.750): 8 Ba at 4.17–4.37 Å, 4 Ac at 4.21–4.27 Å
   Ac (0.667, 0.333, 0.250): 12 Ba at 4.21–4.27 Å